## Relaxed crystal structure (computed, ±0.03 eV/atom)

### Ba2MgLaBiO6
Space group P1 (No. 1), 11 atoms in the conventional cell
Cell: a = 6.155 Å, b = 6.409 Å, c = 6.602 Å, α = 76.88 °, β = 63.17 °, γ = 66.35 °
Ba ×1 at 0.7531 0.5306 0.3912; neighbours 6 O at 2.48–3.02 Å
Ba ×1 at 0.2342 0.2588 0.7393; neighbours 6 O at 2.52–3.15 Å
La ×1 at 0.4611 0.6012 0.9984; neighbours 6 O at 2.27–2.73 Å
Mg ×1 at 0.5028 0.1270 0.1295; neighbours 4 O at 1.90–2.05 Å
Bi ×1 at 0.0057 0.9147 0.5796; neighbours 4 O at 2.08–2.68 Å
O ×1 at 0.7279 0.1936 0.7970; neighbours 1 Mg at 2.05 Å, 1 Bi at 2.16 Å, 1 La at 2.73 Å, 3 Ba at 3.02–3.15 Å
O ×1 at 0.2569 0.8201 0.7397; neighbours 1 Bi at 2.08 Å, 1 La at 2.43 Å, 2 Ba at 2.76–3.02 Å
O ×1 at 0.4545 0.8392 0.2111; neighbours 1 Mg at 1.90 Å, 1 La at 2.27 Å, 1 Ba at 2.59 Å, 1 Bi at 2.68 Å
O ×1 at 0.5497 0.3092 0.2992; neighbours 1 Mg at 1.96 Å, 1 La at 2.49 Å, 2 Ba at 2.54–2.70 Å
O ×1 at 0.8672 0.6404 0.7077; neighbours 1 Bi at 2.10 Å, 1 La at 2.44 Å, 2 Ba at 2.63–2.78 Å
O ×1 at 0.1974 0.3797 0.0948; neighbours 1 Mg at 2.00 Å, 1 La at 2.36 Å, 2 Ba at 2.48–2.52 Å
Volume 212.5 Å³ per formula unit, formation energy -2.593 eV/atom